# Relaxed crystal structure (calculated, machine-learned potential, ±0.03 eV per atom)

### Na3SnNbSi3O12
Space group Cc (No. 9), 240 atoms in the conventional cell
Cell: a = 15.461 Å, b = 8.935 Å, c = 21.970 Å, β = 90.40 °
Na ×4 at 0.0139 0.9645 0.5034; neighbours 6 O at 2.31–2.69 Å
Na ×4 at 0.1691 0.5081 0.1683; neighbours 6 O at 2.37–2.60 Å
Na ×4 at 0.8375 0.5062 0.8363; neighbours 6 O at 2.42–2.58 Å
Na ×4 at 0.3142 0.6818 0.7516; neighbours 8 O at 2.36–3.03 Å
Na ×4 at 0.0036 0.6423 0.7483; neighbours 8 O at 2.40–2.86 Å
Na ×4 at 0.8531 0.1801 0.4312; neighbours 7 O at 2.38–3.03 Å
Na ×4 at 0.6680 0.6357 0.4164; neighbours 8 O at 2.38–2.86 Å
Na ×4 at 0.0144 0.6934 0.0836; neighbours 8 O at 2.35–2.98 Å
Na ×4 at 0.3368 0.6393 0.0805; neighbours 8 O at 2.42–2.93 Å
Nb ×4 at 0.0018 0.9964 0.3546; neighbours 6 O at 1.89–2.05 Å
Nb ×4 at 0.1670 0.4960 0.0213; neighbours 6 O at 1.87–2.07 Å
Nb ×4 at 0.8315 0.4989 0.6890; neighbours 6 O at 1.89–2.06 Å
Si ×4 at 0.3526 0.3555 0.7480; neighbours 4 O at 1.60–1.65 Å
Si ×4 at 0.6454 0.3585 0.7536; neighbours 4 O at 1.59–1.64 Å
Si ×4 at 0.0014 0.2945 0.7465; neighbours 4 O at 1.60–1.65 Å
Si ×4 at 0.0199 0.3544 0.4144; neighbours 4 O at 1.60–1.65 Å
Si ×4 at 0.3128 0.3514 0.4157; neighbours 4 O at 1.60–1.65 Å
Si ×4 at 0.1665 0.7897 0.4157; neighbours 4 O at 1.58–1.65 Å
Si ×4 at 0.6860 0.3609 0.0790; neighbours 4 O at 1.60–1.66 Å
Si ×4 at 0.9783 0.3577 0.0865; neighbours 4 O at 1.60–1.64 Å
Si ×4 at 0.8316 0.7948 0.0845; neighbours 4 O at 1.60–1.64 Å
Sn ×4 at 0.4991 0.4999 0.6462; neighbours 6 O at 1.96–2.08 Å
Sn ×4 at 0.1638 0.4998 0.3115; neighbours 6 O at 1.95–2.06 Å
Sn ×4 at 0.8322 0.4976 0.9795; neighbours 6 O at 1.97–2.07 Å
O ×4 at 0.3903 0.4267 0.6862; neighbours 1 Si at 1.61 Å, 1 Sn at 2.01 Å, 2 Na at 2.53–2.94 Å
O ×4 at 0.0760 0.8906 0.7016; neighbours 1 Si at 1.59 Å, 1 Sn at 1.96 Å, 1 Na at 2.69 Å
O ×4 at 0.0052 0.2037 0.6838; neighbours 1 Si at 1.60 Å, 1 Sn at 2.00 Å, 1 Na at 2.39 Å
O ×4 at 0.6057 0.5830 0.3182; neighbours 1 Si at 1.64 Å, 1 Nb at 1.96 Å, 1 Na at 2.40 Å
O ×4 at 0.9198 0.1090 0.3050; neighbours 1 Si at 1.65 Å, 1 Nb at 1.95 Å, 2 Na at 2.86–3.03 Å
O ×4 at 0.9965 0.8271 0.3030; neighbours 1 Si at 1.65 Å, 1 Nb at 1.89 Å, 1 Na at 3.03 Å
O ×4 at 0.0585 0.4115 0.3510; neighbours 1 Si at 1.60 Å, 1 Sn at 2.01 Å, 1 Na at 2.45 Å
O ×4 at 0.2521 0.3782 0.3571; neighbours 1 Si at 1.61 Å, 1 Sn at 2.01 Å, 2 Na at 2.57–2.85 Å
O ×4 at 0.1770 0.6833 0.3587; neighbours 1 Si at 1.58 Å, 1 Sn at 1.95 Å
O ×4 at 0.2688 0.5714 0.9763; neighbours 1 Si at 1.65 Å, 1 Nb at 1.98 Å, 2 Na at 2.58–2.78 Å
O ×4 at 0.0876 0.6096 0.9706; neighbours 1 Si at 1.65 Å, 1 Nb at 1.94 Å, 2 Na at 2.84–2.86 Å
O ×4 at 0.1593 0.3173 0.9769; neighbours 1 Si at 1.65 Å, 1 Nb at 1.87 Å
O ×4 at 0.7216 0.4222 0.0156; neighbours 1 Si at 1.60 Å, 1 Sn at 2.01 Å, 1 Na at 2.38 Å
O ×4 at 0.9087 0.3779 0.0327; neighbours 1 Si at 1.60 Å, 1 Sn at 1.97 Å, 1 Na at 2.63 Å
O ×4 at 0.8430 0.6905 0.0257; neighbours 1 Si at 1.60 Å, 1 Sn at 2.01 Å, 2 Na at 2.38–2.93 Å
O ×4 at 0.9379 0.5676 0.6485; neighbours 1 Si at 1.64 Å, 1 Nb at 1.97 Å, 2 Na at 2.50–2.98 Å
O ×4 at 0.7553 0.5965 0.6341; neighbours 1 Si at 1.66 Å, 1 Nb at 1.89 Å, 1 Na at 2.93 Å
O ×4 at 0.8265 0.3083 0.6459; neighbours 1 Si at 1.64 Å, 1 Nb at 1.95 Å, 1 Na at 2.59 Å
O ×4 at 0.9911 0.8197 0.5902; neighbours 1 Si at 1.60 Å, 1 Sn at 2.03 Å, 2 Na at 2.33–2.42 Å
O ×4 at 0.5903 0.5751 0.5876; neighbours 1 Si at 1.60 Å, 1 Sn at 2.03 Å, 2 Na at 2.38–2.40 Å
O ×4 at 0.9158 0.0967 0.5830; neighbours 1 Si at 1.62 Å, 1 Sn at 2.08 Å, 3 Na at 2.42–2.61 Å
O ×4 at 0.0112 0.1713 0.4147; neighbours 1 Si at 1.64 Å, 1 Nb at 2.05 Å, 3 Na at 2.45–2.69 Å
O ×4 at 0.4058 0.4357 0.4096; neighbours 1 Si at 1.63 Å, 1 Nb at 2.00 Å, 2 Na at 2.38–2.66 Å
O ×4 at 0.0814 0.8956 0.4142; neighbours 1 Si at 1.62 Å, 1 Nb at 2.00 Å, 2 Na at 2.31–2.53 Å
O ×4 at 0.1594 0.3210 0.2520; neighbours 1 Si at 1.62 Å, 1 Sn at 2.06 Å, 3 Na at 2.39–2.49 Å
O ×4 at 0.2607 0.5649 0.2550; neighbours 1 Si at 1.60 Å, 1 Sn at 2.04 Å, 2 Na at 2.36–2.42 Å
O ×4 at 0.0811 0.5911 0.2494; neighbours 1 Si at 1.60 Å, 1 Sn at 2.03 Å, 2 Na at 2.37–2.40 Å
O ×4 at 0.1819 0.6779 0.0787; neighbours 1 Si at 1.64 Å, 1 Nb at 2.07 Å, 3 Na at 2.42–2.60 Å
O ×4 at 0.0684 0.4488 0.0760; neighbours 1 Si at 1.63 Å, 1 Nb at 1.99 Å, 2 Na at 2.35–2.60 Å
O ×4 at 0.2465 0.4023 0.0821; neighbours 1 Si at 1.63 Å, 1 Nb at 1.99 Å, 2 Na at 2.44–2.54 Å
O ×4 at 0.8209 0.3272 0.9192; neighbours 1 Si at 1.60 Å, 1 Sn at 2.02 Å, 2 Na at 2.39–2.44 Å
O ×4 at 0.9248 0.5790 0.9233; neighbours 1 Si at 1.60 Å, 1 Sn at 2.03 Å, 2 Na at 2.42 Å
O ×4 at 0.7527 0.6088 0.9184; neighbours 1 Si at 1.61 Å, 1 Sn at 2.07 Å, 3 Na at 2.42–2.55 Å
O ×4 at 0.8489 0.6736 0.7450; neighbours 1 Si at 1.63 Å, 1 Nb at 2.00 Å, 2 Na at 2.41–2.51 Å
O ×4 at 0.7403 0.4347 0.7450; neighbours 1 Si at 1.63 Å, 1 Nb at 1.96 Å, 2 Na at 2.54–2.58 Å
O ×4 at 0.9110 0.3894 0.7504; neighbours 1 Si at 1.64 Å, 1 Nb at 2.06 Å, 3 Na at 2.38–2.68 Å
Volume 252.9 Å³ per formula unit, formation energy -54.46 eV per formula unit

# Relaxed crystal structures (±0.05 eV/atom)

### Tb6Cr8Al39
Space group P6_3/mcm (No. 193), 106 atoms in the conventional cell
Cell: a = 10.862 Å, c = 17.276 Å
Tb ×12 at 0.0000 0.4669 0.0976; neighbours 13 Al at 3.00–3.41 Å, 3 Cr at 3.21–3.47 Å, 1 Tb at 3.45 Å
Al ×12 at 0.6043 0.4524 0.2500; neighbours 3 Cr at 2.68–2.72 Å, 7 Al at 2.69–3.00 Å, 2 Tb at 3.00 Å
Al ×12 at 0.0000 0.8460 0.6163; neighbours 2 Cr at 2.58–2.61 Å, 9 Al at 2.71–2.90 Å, 1 Tb at 3.41 Å
Al ×12 at 0.5014 0.2507 0.0000; neighbours 6 Al at 2.69–2.98 Å, 2 Cr at 2.76 Å, 4 Tb at 3.06–3.36 Å
Al ×6 at 0.0000 0.8474 0.2500; neighbours 2 Cr at 2.45 Å, 10 Al at 2.81–2.87 Å
Al ×12 at 0.0000 0.7486 0.0283; neighbours 9 Al at 2.71–2.90 Å, 1 Cr at 2.77 Å, 2 Tb at 3.19–3.29 Å
Al ×24 at 0.3977 0.2331 0.1613; neighbours 2 Cr at 2.61–2.69 Å, 6 Al at 2.69–2.98 Å, 2 Tb at 3.03–3.18 Å
Cr ×8 at 0.6667 0.3333 0.1318; neighbours 9 Al at 2.61–2.76 Å, 3 Tb at 3.21 Å
Cr ×2 at 0.0000 0.0000 0.0000; neighbours 12 Al at 2.61–2.77 Å
Cr ×6 at 0.0000 0.2590 0.2500; neighbours 10 Al at 2.45–2.72 Å, 2 Tb at 3.47 Å
Volume 882.6 Å³ per formula unit, formation energy -0.304 eV/atom
Same arrangement of atoms: U6Mo8Al39, Sm6Cr8Al39

---

### Mg14VMo
Space group Pm (No. 6), 16 atoms in the conventional cell
Cell: a = 6.168 Å, b = 10.084 Å, c = 6.287 Å, β = 119.30 °
Mg ×1 at 0.6644 0.5000 0.8320; neighbours 12 Mg at 3.08–3.26 Å
Mg ×1 at 0.1655 0.5000 0.8331; neighbours 12 Mg at 3.08–3.26 Å
Mg ×1 at 0.6542 0.0000 0.3079; neighbours 8 Mg at 3.04–3.13 Å, 2 V at 3.11–3.27 Å, 2 Mo at 3.12–3.24 Å
Mg ×1 at 0.6633 0.5000 0.3298; neighbours 12 Mg at 3.08–3.17 Å
Mg ×1 at 0.1744 0.0000 0.3506; neighbours 8 Mg at 2.94–3.10 Å, 2 V at 2.97–3.39 Å, 2 Mo at 3.00–3.34 Å
Mg ×1 at 0.1690 0.5000 0.3398; neighbours 12 Mg at 3.08–3.36 Å
Mg ×2 at 0.8291 0.2459 0.6567; neighbours 1 V at 2.88 Å, 1 Mo at 2.89 Å, 10 Mg at 3.08–3.17 Å
Mg ×2 at 0.3433 0.2264 0.6896; neighbours 10 Mg at 2.94–3.36 Å, 1 Mo at 3.13 Å, 1 V at 3.18 Å
Mg ×2 at 0.8348 0.2466 0.1582; neighbours 11 Mg at 3.01–3.28 Å, 1 V at 3.07 Å
Mg ×2 at 0.3216 0.2437 0.1572; neighbours 11 Mg at 3.01–3.29 Å, 1 Mo at 3.03 Å
V ×1 at 0.7529 0.0000 0.8423; neighbours 1 Mo at 2.14 Å, 10 Mg at 2.88–3.39 Å
Mo ×1 at 0.0987 0.0000 0.8410; neighbours 1 V at 2.14 Å, 10 Mg at 2.89–3.34 Å
Volume 341.0 Å³ per formula unit, formation energy 0.152 eV/atom

---

### AgZnBiO5
Space group P1 (No. 1), 64 atoms in the conventional cell
Cell: a = 5.169 Å, b = 10.132 Å, c = 15.481 Å, α = 87.23 °, β = 85.54 °, γ = 88.91 °
Zn: neighbours 4 to 6 O at 1.90–2.28 Å
Ag: neighbours 5 to 6 O at 1.92–2.74 Å
Bi: neighbours 6 to 7 O at 1.96–2.78 Å
O: neighbours 0 to 2 Ag at 1.92–2.74 Å, 0 to 2 Bi at 1.96–2.78 Å, 0 to 2 Zn at 1.90–2.28 Å, 0 to 1 O at 1.28 Å
Volume 100.9 Å³ per formula unit, formation energy -0.630 eV/atom

---

### MgCoO3
Space group Amm2 (No. 38), 10 atoms in the conventional cell
Cell: a = 3.214 Å, b = 3.735 Å, c = 9.485 Å
Mg ×2 at 0.5000 0.5000 0.1531; neighbours 6 O at 1.98–2.13 Å
Co ×2 at 0.0000 0.5000 0.4706; neighbours 5 O at 1.71–1.93 Å
O ×2 at 0.0000 0.5000 0.0050; neighbours 2 Co at 1.90 Å, 2 Mg at 2.13 Å
O ×2 at 0.0000 0.5000 0.2899; neighbours 1 Co at 1.71 Å, 2 Mg at 2.07 Å
O ×2 at 0.5000 0.0000 0.0833; neighbours 2 Co at 1.93 Å, 2 Mg at 1.98 Å
Volume 56.9 Å³ per formula unit, formation energy -1.630 eV/atom

---

### Cu24La7Al5Ti27O96
Space group P1 (No. 1), 159 atoms in the conventional cell
Cell: a = 6.396 Å, b = 6.411 Å, c = 41.921 Å, α = 89.98 °, β = 89.94 °, γ = 70.27 °
La: neighbours 12 O at 2.41–2.87 Å
Ti: neighbours 6 O at 1.81–2.19 Å
Al: neighbours 6 O at 1.84–2.06 Å
Cu: neighbours 4 O at 1.92–2.09 Å
O: neighbours 0 to 2 Ti at 1.81–2.19 Å, 1 Cu at 1.92–2.09 Å, 0 to 1 La at 2.41–2.87 Å, 0 to 2 Al at 1.84–2.06 Å
Volume 1618.2 Å³ per formula unit, formation energy -2.627 eV/atom

---

### Cu2GeSe3
Space group Fdd2 (No. 43), 96 atoms in the conventional cell
Cell: a = 7.864 Å, b = 23.641 Å, c = 10.965 Å
Cu ×16 at 0.9884 0.3294 0.5815; neighbours 4 Se at 2.38–2.46 Å
Cu ×8 at 0.5000 0.5000 0.5882; neighbours 4 Se at 2.39–2.45 Å
Cu ×8 at 0.5000 0.5000 0.0804; neighbours 4 Se at 2.38 Å
Ge ×16 at 0.4838 0.6668 0.5829; neighbours 4 Se at 2.33–2.47 Å
Se ×16 at 0.4988 0.5826 0.4537; neighbours 2 Ge at 2.45–2.47 Å, 2 Cu at 2.45–2.46 Å
Se ×16 at 0.4961 0.2534 0.4581; neighbours 1 Ge at 2.34 Å, 3 Cu at 2.38 Å
Se ×16 at 0.9983 0.4148 0.4644; neighbours 1 Ge at 2.33 Å, 3 Cu at 2.38 Å
Volume 127.4 Å³ per formula unit, formation energy -0.351 eV/atom